Relaxed crystal structures (calculated, machine-learned potential, ±0.03 eV per atom)

### Eu2Fe2O5
Space group Cc (No. 9), 36 atoms in the conventional cell
Cell: a = 15.600 Å, b = 5.565 Å, c = 5.755 Å, β = 107.16 °
Eu ×4 at 0.8620 0.2510 0.6845; neighbours 6 O at 2.26–2.47 Å
Eu ×4 at 0.1356 0.7501 0.3350; neighbours 6 O at 2.27–2.48 Å
Fe ×4 at 0.2494 0.7500 0.0113; neighbours 6 O at 2.09–2.18 Å
Fe ×4 at 0.0038 0.2280 0.2181; neighbours 4 O at 1.92–2.11 Å
O ×4 at 0.2197 0.0598 0.1827; neighbours 2 Fe at 2.10 Å, 3 Eu at 2.30–2.48 Å
O ×4 at 0.7793 0.0578 0.3385; neighbours 2 Fe at 2.09 Å, 3 Eu at 2.30–2.48 Å
O ×4 at 0.8865 0.3678 0.0862; neighbours 2 Fe at 1.93–2.16 Å, 2 Eu at 2.26–2.32 Å
O ×4 at 0.1101 0.6344 0.9362; neighbours 2 Fe at 1.92–2.18 Å, 2 Eu at 2.28–2.30 Å
O ×4 at 0.0037 0.1063 0.8715; neighbours 2 Fe at 2.06–2.11 Å, 2 Eu at 2.27–2.30 Å
Volume 119.3 Å³ per formula unit, formation energy -22.17 eV per formula unit

---

### Yb2Si2O7
Space group C2/m (No. 12), 22 atoms in the conventional cell
Cell: a = 6.779 Å, b = 8.846 Å, c = 4.702 Å, β = 101.92 °
Yb ×4 at 0.0000 0.3071 0.0000; neighbours 6 O at 2.20–2.27 Å
Si ×4 at 0.7194 0.5000 0.4119; neighbours 4 O at 1.62 Å
O ×8 at 0.7362 0.6510 0.2201; neighbours 1 Si at 1.63 Å, 2 Yb at 2.20–2.27 Å
O ×2 at 0.0000 0.0000 0.5000; neighbours 2 Si at 1.62 Å
O ×4 at 0.1169 0.5000 0.2842; neighbours 1 Si at 1.62 Å, 2 Yb at 2.21 Å
Volume 138.0 Å³ per formula unit, formation energy -38.63 eV per formula unit